# NaDy3 polymorphs (calculated, machine-learned potential, ±7 meV/atom)

1) Fm-3m, 123.8 Å³ per formula unit, relative energy 30 meV/atom
   Na: 14 Dy at 3.43–3.96 Å
   Dy: 10 Dy at 3.43–3.96 Å, 4 Na at 3.43 Å
   Dy: 8 Dy at 3.43 Å, 6 Na at 3.96 Å
2) P6_3/mmc, 125.4 Å³ per formula unit, relative energy 0 meV/atom
   Na: 12 Dy at 3.55 Å
   Dy: 8 Dy at 3.48–3.62 Å, 4 Na at 3.55 Å

---

# BaSrDyNbO6 polymorphs (±1.5 kcal/mol)

a) P222, 144.9 Å³ per formula unit, relative energy 0.3 kcal/mol; a = 8.309 Å, b = 8.352 Å, c = 8.352 Å
   Ba: 12 O at 2.71–3.35 Å
   Sr: 12 O at 2.54–3.37 Å
   Dy: 6 O at 2.22–2.25 Å
   Nb: 6 O at 1.97–2.00 Å
   O: 1 Nb at 1.97–2.00 Å, 1 Dy at 2.22–2.25 Å, 1 to 3 Ba at 2.71–3.35 Å, 1 to 3 Sr at 2.54–3.37 Å

b) F-43m, 146.9 Å³ per formula unit, relative energy 6.4 kcal/mol; a = 8.377 Å
   Ba: 12 O at 2.96 Å
   Sr: 12 O at 2.96 Å
   Dy: 6 O at 2.21 Å
   Nb: 6 O at 1.98 Å
   O: 1 Nb at 1.98 Å, 1 Dy at 2.21 Å, 2 Ba at 2.96 Å, 2 Sr at 2.96 Å

c) P-1, 144.7 Å³ per formula unit, relative energy 0.0 kcal/mol; a = 5.893 Å, b = 5.897 Å, c = 8.325 Å, α = 89.9 °, β = 89.8 °, γ = 89.6 °
   Ba: 12 O at 2.72–3.46 Å
   Sr: 12 O at 2.56–3.34 Å
   Dy: 6 O at 2.23–2.25 Å
   Nb: 6 O at 1.98–2.00 Å
   O: 1 Nb at 1.98–2.00 Å, 1 Dy at 2.23–2.25 Å, 2 Sr at 2.56–3.34 Å, 2 Ba at 2.72–3.46 Å

---

# LiDy2Nb2O8 polymorphs (±8 kJ/mol)

A) P1, 176.6 Å³ per formula unit, relative energy 0.0 kJ/mol
   Li: 4 O at 1.88–1.98 Å
   Dy: 7 O at 2.24–2.39 Å
   Nb: 4 O at 1.81–1.96 Å
   O: 0 to 1 Li at 1.88–1.98 Å, 1 Nb at 1.81–1.96 Å, 1 to 2 Dy at 2.24–2.39 Å
B) C2, 177.3 Å³ per formula unit, relative energy 21.3 kJ/mol
   Li: 4 O at 1.91–1.94 Å
   Dy: 8 O at 2.27–2.66 Å
   Nb: 4 O at 1.84–1.95 Å
   O: 1 Nb at 1.84–1.95 Å, 2 Dy at 2.27–2.66 Å, 0 to 1 Li at 1.91–1.94 Å